Crystal structures (computed, from a machine-learned potential, ±0.05 eV per atom)

### NdAl3B4O12
Space group C2/c (No. 15), 80 atoms in the conventional cell
Cell: a = 7.229 Å, b = 9.330 Å, c = 11.075 Å, β = 103.33 °
Nd ×4 at 0.5000 0.5378 0.7500; neighbours 12 O at 2.36–3.12 Å
Al ×4 at 0.5000 0.0894 0.7500; neighbours 6 O at 1.84–1.93 Å
Al ×8 at 0.4441 0.7506 0.4712; neighbours 6 O at 1.84–1.95 Å
B ×8 at 0.2514 0.9710 0.0052; neighbours 3 O at 1.37–1.39 Å
B ×8 at 0.3072 0.8151 0.7780; neighbours 3 O at 1.36–1.38 Å
O ×8 at 0.3122 0.0414 0.2579; neighbours 1 B at 1.36 Å, 1 Al at 1.84 Å, 1 Nd at 2.36 Å
O ×8 at 0.4397 0.2569 0.3630; neighbours 1 B at 1.36 Å, 1 Al at 1.84 Å, 1 Nd at 2.38 Å
O ×8 at 0.5949 0.5990 0.4375; neighbours 1 B at 1.37 Å, 1 Al at 1.87 Å, 1 Nd at 2.40 Å
O ×8 at 0.5952 0.8976 0.4257; neighbours 1 B at 1.38 Å, 2 Al at 1.89–1.91 Å
O ×8 at 0.2488 0.8807 0.4960; neighbours 1 B at 1.39 Å, 2 Al at 1.93–1.95 Å, 1 Nd at 3.00 Å
O ×8 at 0.6604 0.7632 0.2053; neighbours 1 B at 1.38 Å, 2 Al at 1.93 Å, 2 Nd at 3.03–3.12 Å
Volume 181.7 Å³ per formula unit, formation energy -64.18 eV per formula unit

---

### Ni12AlB8
Space group Cmce (No. 64), 252 atoms in the conventional cell
Cell: a = 10.538 Å, b = 14.467 Å, c = 14.501 Å
Al ×4 at 0.5000 0.5000 0.0000; neighbours 2 B at 2.39 Å, 12 Ni at 2.54–2.70 Å
Al ×8 at 0.5000 0.7324 0.2602; neighbours 12 Ni at 2.50–2.71 Å, 1 B at 2.51 Å
Ni ×8 at 0.5000 0.5732 0.4232; neighbours 4 B at 2.00 Å, 9 Ni at 2.49–3.07 Å
Ni ×8 at 0.5000 0.3621 0.1255; neighbours 4 B at 2.09–2.23 Å, 2 Al at 2.50–2.70 Å, 8 Ni at 2.51–2.60 Å
Ni ×8 at 0.5000 0.6173 0.1305; neighbours 4 B at 2.15–2.25 Å, 2 Al at 2.51–2.54 Å, 8 Ni at 2.54–2.63 Å
Ni ×8 at 0.2500 0.2343 0.2500; neighbours 4 B at 2.07–2.26 Å, 8 Ni at 2.48–2.67 Å, 2 Al at 2.64 Å
Ni ×16 at 0.3331 0.8672 0.4974; neighbours 5 B at 2.02–2.27 Å, 9 Ni at 2.46–2.97 Å, 1 Al at 2.61 Å
Ni ×16 at 0.1667 0.9904 0.1325; neighbours 5 B at 2.03–2.18 Å, 9 Ni at 2.48–2.95 Å, 1 Al at 2.61 Å
Ni ×16 at 0.1352 0.8868 0.2678; neighbours 5 B at 2.02–2.25 Å, 9 Ni at 2.47–2.95 Å, 1 Al at 2.68 Å
Ni ×16 at 0.1327 0.9296 0.4337; neighbours 7 B at 2.04–2.36 Å, 9 Ni at 2.48–3.07 Å
Ni ×16 at 0.1309 0.0807 0.2805; neighbours 5 B at 2.14–2.19 Å, 9 Ni at 2.49–2.81 Å, 1 Al at 2.61 Å
Ni ×16 at 0.6323 0.7152 0.4118; neighbours 5 B at 2.14–2.28 Å, 10 Ni at 2.49–3.07 Å, 1 Al at 2.61 Å
Ni ×16 at 0.6341 0.2627 0.3959; neighbours 5 B at 2.02–2.21 Å, 9 Ni at 2.46–2.97 Å, 1 Al at 2.71 Å
B ×8 at 0.5000 0.3262 0.4812; neighbours 2 B at 1.77–1.79 Å, 7 Ni at 2.01–2.17 Å
B ×8 at 0.5000 0.2051 0.4978; neighbours 1 B at 1.77 Å, 8 Ni at 2.05–2.25 Å
B ×8 at 0.7271 0.0000 0.5000; neighbours 2 B at 1.78 Å, 6 Ni at 2.02 Å, 1 Al at 2.39 Å
B ×16 at 0.1912 0.0740 0.4216; neighbours 2 B at 1.78 Å, 7 Ni at 2.02–2.19 Å
B ×8 at 0.5000 0.4896 0.2059; neighbours 1 B at 1.77 Å, 8 Ni at 2.05–2.25 Å
B ×8 at 0.5000 0.4740 0.3268; neighbours 2 B at 1.77 Å, 7 Ni at 2.00–2.18 Å
B ×8 at 0.5000 0.3558 0.3613; neighbours 2 B at 1.78 Å, 6 Ni at 2.02–2.05 Å, 1 Al at 2.51 Å
B ×16 at 0.2018 0.1368 0.1517; neighbours 1 B at 1.80 Å, 8 Ni at 2.07–2.28 Å
B ×16 at 0.2908 0.8436 0.3573; neighbours 9 Ni at 2.07–2.36 Å
Volume 184.2 Å³ per formula unit, formation energy -6.59 eV per formula unit

---

### Ni9AlB8
Space group Cmcm (No. 63), 72 atoms in the conventional cell
Cell: a = 7.125 Å, b = 8.081 Å, c = 10.712 Å
Al ×4 at 0.5000 0.5849 0.2500; neighbours 12 Ni at 2.45–2.78 Å
Ni ×4 at 0.0000 0.0000 0.5000; neighbours 6 B at 2.12–2.19 Å, 6 Ni at 2.51–2.58 Å, 2 Al at 2.76 Å
Ni ×8 at 0.5000 0.7907 0.4185; neighbours 6 B at 2.11–2.28 Å, 1 Al at 2.45 Å, 9 Ni at 2.51–2.87 Å
Ni ×8 at 0.2230 0.8268 0.2500; neighbours 6 B at 2.13–2.15 Å, 6 Ni at 2.50–2.69 Å, 2 Al at 2.62–2.78 Å
Ni ×16 at 0.6911 0.0674 0.3859; neighbours 6 B at 2.08–2.27 Å, 9 Ni at 2.50–2.91 Å, 1 Al at 2.64 Å
B ×4 at 0.5000 0.9326 0.2500; neighbours 1 B at 1.74 Å, 8 Ni at 2.14–2.27 Å
B ×4 at 0.5000 0.1478 0.2500; neighbours 3 B at 1.74–1.76 Å, 6 Ni at 2.10–2.15 Å
B ×8 at 0.5000 0.7196 0.8799; neighbours 3 B at 1.71–1.76 Å, 6 Ni at 2.14–2.23 Å
B ×16 at 0.2106 0.8279 0.4487; neighbours 2 B at 1.71–1.76 Å, 7 Ni at 2.08–2.28 Å
Volume 154.2 Å³ per formula unit, formation energy -4.83 eV per formula unit

---

### Ni2AlBO5
Space group Pbam (No. 55), 36 atoms in the conventional cell
Cell: a = 9.173 Å, b = 11.961 Å, c = 2.879 Å
Al ×4 at 0.7383 0.8858 0.0000; neighbours 6 O at 1.87–1.98 Å
Ni ×2 at 0.5000 0.0000 0.5000; neighbours 6 O at 2.01–2.09 Å
Ni ×4 at 0.4960 0.7200 0.5000; neighbours 6 O at 1.96–2.09 Å
Ni ×2 at 0.5000 0.5000 0.0000; neighbours 6 O at 2.00–2.08 Å
B ×4 at 0.7674 0.6391 0.0000; neighbours 3 O at 1.37–1.38 Å
O ×4 at 0.8726 0.9219 0.5000; neighbours 2 Al at 1.94 Å, 3 Ni at 2.04–2.08 Å
O ×4 at 0.6186 0.6404 0.0000; neighbours 1 B at 1.37 Å, 3 Ni at 2.00–2.06 Å
O ×4 at 0.8433 0.5392 0.0000; neighbours 1 B at 1.38 Å, 1 Al at 1.98 Å, 2 Ni at 2.09 Å
O ×4 at 0.8395 0.7401 0.0000; neighbours 1 B at 1.38 Å, 1 Al at 1.97 Å, 2 Ni at 2.09 Å
O ×4 at 0.6143 0.8569 0.5000; neighbours 2 Al at 1.87 Å, 2 Ni at 1.96–2.01 Å
Volume 79.0 Å³ per formula unit, formation energy -20.91 eV per formula unit

---

### AlBO3
Space group R-3c (No. 167), 30 atoms in the conventional cell
Cell: a = 4.450 Å, c = 13.680 Å
Al ×6 at 0.6667 0.3333 0.8333; neighbours 6 O at 1.92 Å
B ×6 at 0.0000 0.0000 0.7500; neighbours 3 O at 1.38 Å
O ×18 at 0.0000 0.6909 0.7500; neighbours 1 B at 1.38 Å, 2 Al at 1.92 Å
Volume 39.1 Å³ per formula unit, formation energy -15.60 eV per formula unit
Same arrangement of atoms: ScBO3, GaBO3, CrBO3

---

### Al4B2O9
Space group P1 (No. 1), 60 atoms in the conventional cell
Cell: a = 7.500 Å, b = 8.292 Å, c = 10.467 Å, α = 91.81 °, β = 102.00 °, γ = 108.29 °
Al ×1 at 0.0399 0.5421 0.0077; neighbours 4 O at 1.70–1.85 Å
Al ×1 at 0.0658 0.4002 0.4624; neighbours 6 O at 1.86–1.95 Å
Al ×1 at 0.8630 0.0795 0.8195; neighbours 4 O at 1.72–1.86 Å
Al ×1 at 0.7424 0.8131 0.5878; neighbours 5 O at 1.77–1.93 Å
Al ×1 at 0.7919 0.6517 0.8253; neighbours 5 O at 1.80–1.90 Å
Al ×1 at 0.6695 0.2131 0.6007; neighbours 4 O at 1.72–1.86 Å
Al ×1 at 0.6481 0.2500 0.9082; neighbours 5 O at 1.76–2.05 Å
Al ×1 at 0.8524 0.1814 0.1498; neighbours 6 O at 1.84–2.05 Å
Al ×1 at 0.4761 0.5013 0.5300; neighbours 5 O at 1.75–1.90 Å
Al ×1 at 0.4435 0.4954 0.9919; neighbours 5 O at 1.69–1.94 Å
Al ×1 at 0.1863 0.8342 0.8410; neighbours 4 O at 1.71–1.86 Å
Al ×1 at 0.4474 0.8479 0.1180; neighbours 5 O at 1.80–1.92 Å
Al ×1 at 0.2963 0.7568 0.3821; neighbours 4 O at 1.75–1.82 Å
Al ×1 at 0.2290 0.3498 0.2068; neighbours 4 O at 1.72–1.81 Å
Al ×1 at 0.2481 0.1599 0.4200; neighbours 5 O at 1.75–2.04 Å
Al ×1 at 0.1518 0.9301 0.2017; neighbours 5 O at 1.76–1.96 Å
B ×1 at 0.7438 0.8039 0.1684; neighbours 3 O at 1.32–1.42 Å
B ×1 at 0.9054 0.6511 0.4350; neighbours 3 O at 1.31–1.42 Å
B ×1 at 0.4661 0.2025 0.1383; neighbours 4 O at 1.44–1.48 Å
B ×1 at 0.7108 0.3537 0.3294; neighbours 3 O at 1.36–1.38 Å
B ×1 at 0.2698 0.6452 0.6782; neighbours 3 O at 1.33–1.42 Å
B ×1 at 0.5023 0.7671 0.8620; neighbours 3 O at 1.36 Å
B ×1 at 0.9635 0.1819 0.5966; neighbours 4 O at 1.40–1.60 Å
B ×1 at 0.2532 0.1910 0.8004; neighbours 3 O at 1.32–1.44 Å
O ×1 at 0.8994 0.3327 0.5761; neighbours 1 B at 1.48 Å, 2 Al at 1.77–1.87 Å
O ×1 at 0.8415 0.1270 0.9757; neighbours 3 Al at 1.72–2.05 Å
O ×1 at 0.0298 0.4030 0.1341; neighbours 3 Al at 1.72–1.94 Å
O ×1 at 0.8623 0.3004 0.3180; neighbours 1 B at 1.37 Å, 2 Al at 1.86–1.97 Å
O ×1 at 0.9155 0.7867 0.1772; neighbours 1 B at 1.32 Å, 1 Al at 1.76 Å
O ×1 at 0.8480 0.8730 0.7675; neighbours 3 Al at 1.74–1.90 Å
O ×1 at 0.5661 0.6732 0.1373; neighbours 1 B at 1.40 Å, 2 Al at 1.92–1.94 Å
O ×1 at 0.9013 0.7946 0.4891; neighbours 1 B at 1.31 Å, 1 Al at 1.77 Å
O ×1 at 0.6879 0.5920 0.6524; neighbours 3 Al at 1.75–1.93 Å
O ×1 at 0.8031 0.4589 0.9063; neighbours 3 Al at 1.76–1.85 Å
O ×1 at 0.7340 0.5101 0.3932; neighbours 2 B at 1.38–1.42 Å
O ×1 at 0.6646 0.1569 0.7576; neighbours 3 Al at 1.73–1.81 Å
O ×1 at 0.6263 0.2299 0.0766; neighbours 1 B at 1.44 Å, 2 Al at 1.81–1.88 Å
O ×1 at 0.5271 0.2466 0.2821; neighbours 2 B at 1.36–1.48 Å
O ×1 at 0.7064 0.9603 0.1814; neighbours 1 B at 1.42 Å, 2 Al at 1.84–1.90 Å
O ×1 at 0.5007 0.7223 0.4758; neighbours 3 Al at 1.75–1.90 Å
O ×1 at 0.7767 0.0441 0.5739; neighbours 1 B at 1.47 Å, 2 Al at 1.86 Å
O ×1 at 0.3680 0.3276 0.0970; neighbours 1 B at 1.48 Å, 2 Al at 1.75–1.82 Å
O ×1 at 0.6046 0.6630 0.9072; neighbours 1 B at 1.36 Å, 2 Al at 1.82–1.91 Å
O ×1 at 0.2646 0.9587 0.3813; neighbours 3 Al at 1.75–1.87 Å
O ×1 at 0.4743 0.2737 0.5320; neighbours 3 Al at 1.72–1.88 Å
O ×1 at 0.2645 0.0353 0.7950; neighbours 1 B at 1.32 Å, 1 Al at 1.71 Å
O ×1 at 0.4512 0.7718 0.7295; neighbours 2 B at 1.37–1.42 Å
O ×1 at 0.4283 0.8503 0.9411; neighbours 1 B at 1.37 Å, 2 Al at 1.83–1.86 Å
O ×1 at 0.2672 0.7482 0.2067; neighbours 3 Al at 1.80–1.96 Å
O ×1 at 0.2727 0.5066 0.6045; neighbours 1 B at 1.37 Å, 2 Al at 1.86 Å
O ×1 at 0.2327 0.5352 0.9492; neighbours 2 Al at 1.69 Å
O ×1 at 0.2762 0.4049 0.3791; neighbours 4 Al at 1.78–2.04 Å
O ×1 at 0.0863 0.1845 0.5116; neighbours 1 B at 1.40 Å, 2 Al at 1.75–1.92 Å
O ×1 at 0.4210 0.3218 0.8599; neighbours 1 B at 1.39 Å, 2 Al at 1.91–1.95 Å
O ×1 at 0.1005 0.1335 0.2341; neighbours 4 Al at 1.81–2.05 Å
O ×1 at 0.0660 0.2051 0.7496; neighbours 2 B at 1.44–1.60 Å, 1 Al at 1.86 Å
O ×1 at 0.1185 0.6747 0.7086; neighbours 1 B at 1.33 Å, 1 Al at 1.76 Å
O ×1 at 0.0321 0.7462 0.9439; neighbours 3 Al at 1.75–1.88 Å
O ×1 at 0.3394 0.0243 0.1143; neighbours 1 B at 1.47 Å, 2 Al at 1.82–1.88 Å
O ×1 at 0.0748 0.6202 0.4198; neighbours 1 B at 1.41 Å, 2 Al at 1.82–1.88 Å
Volume 150.3 Å³ per formula unit, formation energy -45.88 eV per formula unit

---

### Al4B2O9
Space group C2/m (No. 12), 120 atoms in the conventional cell
Cell: a = 14.700 Å, b = 5.520 Å, c = 14.997 Å, β = 91.06 °
Al ×4 at 0.6937 0.5000 0.3417; neighbours 5 O at 1.76–2.15 Å
Al ×4 at 0.8297 0.5000 0.1559; neighbours 5 O at 1.72–2.19 Å
Al ×4 at 0.9306 0.5000 0.4313; neighbours 5 O at 1.77–1.87 Å
Al ×4 at 0.7500 0.2500 0.5000; neighbours 6 O at 1.85–1.95 Å
Al ×8 at 0.5014 0.2439 0.2555; neighbours 6 O at 1.80–2.05 Å
Al ×4 at 0.6378 0.5000 0.1627; neighbours 5 O at 1.80–1.91 Å
Al ×4 at 0.7500 0.2500 0.0000; neighbours 6 O at 1.81–1.94 Å
B ×4 at 0.6235 0.0000 0.3826; neighbours 4 O at 1.44–1.47 Å
B ×4 at 0.6111 0.0000 0.1126; neighbours 3 O at 1.37 Å
B ×4 at 0.8987 0.0000 0.3964; neighbours 3 O at 1.36–1.39 Å
B ×4 at 0.8726 0.0000 0.1304; neighbours 3 O at 1.36–1.38 Å
O ×4 at 0.7407 0.5000 0.2324; neighbours 3 Al at 1.76–1.82 Å
O ×8 at 0.6815 0.2161 0.3936; neighbours 1 B at 1.47 Å, 2 Al at 1.76–1.88 Å
O ×8 at 0.5783 0.2178 0.1434; neighbours 1 B at 1.38 Å, 2 Al at 1.81–2.05 Å
O ×4 at 0.7097 0.5000 0.0669; neighbours 4 Al at 1.80–2.19 Å
O ×8 at 0.9345 0.7840 0.3645; neighbours 1 B at 1.39 Å, 2 Al at 1.86–1.94 Å
O ×4 at 0.6797 0.0000 0.0516; neighbours 1 B at 1.37 Å, 2 Al at 1.90 Å
O ×4 at 0.6671 0.5000 0.5411; neighbours 1 B at 1.36 Å, 2 Al at 1.95 Å
O ×4 at 0.9297 0.5000 0.2167; neighbours 3 Al at 1.72–1.80 Å
O ×4 at 0.5736 0.0000 0.2990; neighbours 1 B at 1.44 Å, 2 Al at 1.83 Å
O ×8 at 0.8394 0.7856 0.0955; neighbours 1 B at 1.38 Å, 2 Al at 1.83–1.94 Å
O ×4 at 0.9334 0.0000 0.1996; neighbours 1 B at 1.36 Å, 2 Al at 1.92 Å
O ×4 at 0.8038 0.5000 0.4377; neighbours 4 Al at 1.85–2.15 Å
O ×4 at 0.5807 0.5000 0.2761; neighbours 4 Al at 1.85–1.92 Å
O ×4 at 0.5564 0.0000 0.4512; neighbours 1 B at 1.44 Å, 2 Al at 1.77–1.87 Å
Volume 152.1 Å³ per formula unit, formation energy -48.73 eV per formula unit

---

### Al6B5O18
Space group P6_3/m (No. 176), 58 atoms in the conventional cell
Cell: a = 8.519 Å, c = 8.197 Å
Al ×12 at 0.0149 0.6624 0.5747; neighbours 6 O at 1.86–1.94 Å
B ×4 at 0.6667 0.3333 0.5622; neighbours 3 O at 1.37 Å
B ×6 at 0.2321 0.0004 0.7500; neighbours 3 O at 1.36–1.39 Å
O ×12 at 0.1969 0.9090 0.6019; neighbours 1 B at 1.39 Å, 2 Al at 1.86–1.90 Å
O ×6 at 0.2990 0.1830 0.7500; neighbours 1 B at 1.36 Å, 2 Al at 1.94 Å
O ×6 at 0.1209 0.6118 0.7500; neighbours 2 Al at 1.86 Å
O ×12 at 0.5890 0.4402 0.5626; neighbours 1 B at 1.37 Å, 2 Al at 1.89–1.92 Å
Volume 257.6 Å³ per formula unit, formation energy -83.06 eV per formula unit